## Relaxed crystal structure (computed, ±0.03 eV per atom)

### NaGa5O8
Space group R3m (No. 160), 84 atoms in the conventional cell
Cell: a = 5.895 Å, c = 32.452 Å
Na ×3 at 0.3333 0.6667 0.0117
Na ×3 at 0.6667 0.3333 0.1602
Ga ×9 at 0.8355 0.6711 0.2562
Ga ×3 at 0.0000 0.0000 0.0044
Ga ×3 at 0.3333 0.6667 0.3191
Ga ×3 at 0.3333 0.6667 0.0994
Ga ×3 at 0.3333 0.6667 0.2191
Ga ×9 at 0.3216 0.1608 0.0778
O ×3 at 0.0000 0.0000 0.2828
O ×3 at 0.0000 0.0000 0.1090
O ×9 at 0.9834 0.4917 0.2969
O ×9 at 0.1502 0.3004 0.0419
O ×9 at 0.1619 0.3237 0.2234
O ×9 at 0.9854 0.4927 0.1085
O ×3 at 0.6667 0.3333 0.2308
O ×3 at 0.6667 0.3333 0.0425
Volume 162.8 Å³ per formula unit, formation energy -29.66 eV per formula unit